# Rb3Cd polymorphs (calculated, from a machine-learned potential, ±7 meV/atom)

a) Pm-3m, 234.4 Å³ per formula unit, relative energy 2 meV/atom
   Rb: 8 Rb at 4.36 Å, 4 Cd at 4.36 Å
   Cd: 12 Rb at 4.36 Å

b) Fm-3m, 231.3 Å³ per formula unit, relative energy 1 meV/atom
   Rb: 10 Rb at 4.22–4.87 Å, 4 Cd at 4.22 Å
   Rb: 8 Rb at 4.22 Å
   Cd: 8 Rb at 4.22 Å

c) I4/mmm, 232.7 Å³ per formula unit, relative energy 0 meV/atom
   Rb: 4 Cd at 4.30 Å, 8 Rb at 4.30–4.46 Å
   Rb: 8 Rb at 4.30 Å, 4 Cd at 4.46 Å
   Cd: 12 Rb at 4.30–4.46 Å

* * *

# Rb3Cr polymorphs

A) I4/mmm, 225.1 Å³ per formula unit, relative energy 34 meV/atom; a = 6.471 Å, c = 10.750 Å
   Rb (0.500, 0.000, 0.750): 4 Cr at 4.21 Å, 10 Rb at 4.21–5.38 Å
   Rb (0.500, 0.500, 0.000): 8 Rb at 4.21 Å
   Cr (0.000, 0.000, 0.000): 8 Rb at 4.21 Å
B) Pm-3m, 233.1 Å³ per formula unit, relative energy 43 meV/atom; a = 6.154 Å
   Rb (0.000, 0.500, 0.500): 8 Rb at 4.35 Å, 4 Cr at 4.35 Å
   Cr (0.000, 0.000, 0.000): 12 Rb at 4.35 Å
C) P2_1/m, 251.5 Å³ per formula unit, relative energy 0 meV/atom; a = 9.792 Å, b = 6.038 Å, c = 9.810 Å, β = 119.9 °
   Rb (0.790, 0.750, 0.414): 3 Cr at 3.92–4.02 Å, 8 Rb at 4.51–4.69 Å
   Rb (0.588, 0.750, 0.878): 3 Cr at 3.93–4.02 Å, 8 Rb at 4.51–4.68 Å
   Rb (0.123, 0.750, 0.210): 3 Cr at 3.92–4.02 Å, 8 Rb at 4.51–4.69 Å
   Cr (0.834, 0.250, 0.167): 9 Rb at 3.92–4.02 Å